Crystal structures of Dy3Ge5 (computed, ±1.2 kcal/mol)

1) P-62c, 167.1 Å³ per formula unit, relative energy 1.3 kcal/mol
   Dy: 10 Ge at 2.92–3.44 Å, 8 Dy at 3.90–4.12 Å
   Ge: 3 Ge at 2.56 Å, 6 Dy at 3.09 Å
   Ge: 3 Ge at 2.56 Å, 6 Dy at 3.05 Å
   Ge: 2 Ge at 2.56 Å, 6 Dy at 2.92–3.44 Å
2) Fdd2, 167.1 Å³ per formula unit, relative energy 0.0 kcal/mol
   Dy: 10 Ge at 2.94–3.44 Å, 8 Dy at 3.90–4.11 Å
   Dy: 10 Ge at 2.91–3.43 Å, 8 Dy at 3.90–4.11 Å
   Ge: 2 Ge at 2.56 Å, 6 Dy at 2.94–3.26 Å
   Ge: 2 Ge at 2.54–2.61 Å, 6 Dy at 2.91–3.44 Å
   Ge: 3 Ge at 2.54–2.61 Å, 6 Dy at 2.97–3.14 Å


Crystal structures of Dy3Lu (±0.6 kcal/mol)

a) I4/mmm, 120.4 Å³ per formula unit, energy above the lowest 2.9 kcal/mol
   Dy: 8 Dy at 3.49 Å, 4 Lu at 3.49 Å
   Dy: 8 Dy at 3.49 Å, 4 Lu at 3.49 Å
   Lu: 12 Dy at 3.49 Å
b) P6_3/mmc, 121.6 Å³ per formula unit, energy above the lowest 0.0 kcal/mol
   Dy: 4 Lu at 3.46–3.54 Å, 8 Dy at 3.48–3.55 Å
   Lu: 12 Dy at 3.46–3.54 Å